# Crystal structures (calculated, ±0.05 eV per atom)

### Cr3P
Space group I-4 (No. 82), 32 atoms in the conventional cell
Cell: a = 9.143 Å, c = 4.526 Å
Cr ×8 at 0.9698 0.1417 0.2539; neighbours 4 P at 2.33–2.37 Å, 10 Cr at 2.44–2.96 Å
Cr ×8 at 0.2784 0.8331 0.9838; neighbours 3 P at 2.31–2.41 Å, 10 Cr at 2.44–2.85 Å
Cr ×8 at 0.6019 0.0765 0.5095; neighbours 12 Cr at 2.33–2.88 Å, 2 P at 2.35–2.37 Å
P ×8 at 0.0454 0.7916 0.7490; neighbours 9 Cr at 2.31–2.41 Å
Volume 47.3 Å³ per formula unit, formation energy -1.35 eV per formula unit

### CrPS4
Space group C2/m (No. 12), 24 atoms in the conventional cell
Cell: a = 10.831 Å, b = 7.239 Å, c = 6.092 Å, β = 91.79 °
Cr ×4 at 0.5000 0.2457 0.5000; neighbours 6 S at 2.38–2.45 Å
P ×4 at 0.7033 0.0000 0.3344; neighbours 4 S at 2.01–2.08 Å
S ×8 at 0.3653 0.2337 0.8013; neighbours 1 P at 2.01 Å, 1 Cr at 2.38 Å
S ×4 at 0.8944 0.0000 0.3068; neighbours 1 P at 2.08 Å, 2 Cr at 2.45 Å
S ×4 at 0.3699 0.0000 0.3539; neighbours 1 P at 2.08 Å, 2 Cr at 2.42 Å
Volume 119.3 Å³ per formula unit, formation energy -3.46 eV per formula unit

### CrP2S7
Space group C2 (No. 5), 20 atoms in the conventional cell
Cell: a = 8.493 Å, b = 9.212 Å, c = 6.157 Å, β = 97.51 °
Cr ×2 at 0.0000 0.5183 0.0000; neighbours 6 S at 2.31–2.44 Å
P ×4 at 0.3079 0.6488 0.9147; neighbours 4 S at 2.00–2.11 Å
S ×4 at 0.1872 0.6731 0.1798; neighbours 1 P at 2.05 Å, 1 Cr at 2.31 Å
S ×4 at 0.1359 0.3306 0.2346; neighbours 1 P at 2.00 Å, 1 Cr at 2.44 Å
S ×4 at 0.1583 0.5255 0.7116; neighbours 1 P at 2.01 Å, 1 Cr at 2.36 Å
S ×2 at 0.0000 0.0063 0.0000; neighbours 2 P at 2.11 Å
Volume 238.8 Å³ per formula unit, formation energy -3.27 eV per formula unit


### CrP3S9
Space group P1 (No. 1), 52 atoms in the conventional cell
Cell: a = 10.958 Å, b = 11.052 Å, c = 12.186 Å, α = 96.72 °, β = 99.29 °, γ = 108.59 °
Cr ×1 at 0.8358 0.6632 0.2378; neighbours 1 P at 2.28 Å, 4 S at 2.40–2.44 Å
Cr ×1 at 0.3807 0.0925 0.2683; neighbours 5 S at 2.39–2.48 Å, 1 P at 2.41 Å
Cr ×1 at 0.6134 0.8917 0.7709; neighbours 6 S at 2.34–2.50 Å
Cr ×1 at 0.1276 0.2878 0.7441; neighbours 5 S at 2.39–2.51 Å, 1 P at 2.45 Å
P ×1 at 0.9052 0.5243 0.4125; neighbours 4 S at 1.99–2.11 Å
P ×1 at 0.9473 0.5848 0.0578; neighbours 4 S at 1.99–2.11 Å
P ×1 at 0.4692 0.3640 0.3880; neighbours 4 S at 1.98–2.14 Å
P ×1 at 0.9258 0.0193 0.9218; neighbours 5 S at 2.00–2.52 Å
P ×1 at 0.7307 0.8106 0.2543; neighbours 2 S at 2.08–2.12 Å, 1 Cr at 2.28 Å
P ×1 at 0.5524 0.0001 0.2742; neighbours 3 S at 2.01–2.12 Å, 1 Cr at 2.41 Å
P ×1 at 0.4374 0.0548 0.7385; neighbours 4 S at 2.00–2.09 Å
P ×1 at 0.3197 0.2492 0.6899; neighbours 2 S at 2.18 Å, 1 Cr at 2.45 Å
P ×1 at 0.1267 0.0216 0.1147; neighbours 4 S at 1.99–2.12 Å
P ×1 at 0.5075 0.5747 0.5654; neighbours 4 S at 1.96–2.11 Å
P ×1 at 0.0380 0.4247 0.9147; neighbours 4 S at 1.98–2.11 Å
P ×1 at 0.0507 0.4015 0.5509; neighbours 4 S at 1.98–2.12 Å
S ×1 at 0.9387 0.7151 0.4375; neighbours 1 P at 2.00 Å, 1 Cr at 2.43 Å
S ×1 at 0.9161 0.3022 0.7799; neighbours 1 P at 1.98 Å, 1 Cr at 2.48 Å
S ×1 at 0.8722 0.4374 0.5550; neighbours 2 P at 2.11–2.12 Å
S ×1 at 0.6243 0.5462 0.4499; neighbours 2 P at 2.11–2.14 Å
S ×1 at 0.9599 0.8748 0.0090; neighbours 2 P at 2.11 Å
S ×1 at 0.9138 0.9753 0.6624; neighbours 2 S at 2.07 Å
S ×1 at 0.7673 0.4409 0.2722; neighbours 1 P at 1.99 Å, 1 Cr at 2.44 Å
S ×1 at 0.9659 0.4022 0.0639; neighbours 2 P at 2.10 Å
S ×1 at 0.7603 0.5752 0.0394; neighbours 1 P at 1.99 Å, 1 Cr at 2.40 Å
S ×1 at 0.4957 0.2162 0.4545; neighbours 1 P at 1.99 Å, 1 Cr at 2.42 Å
S ×1 at 0.7272 0.0712 0.3981; neighbours 1 S at 2.07 Å, 1 P at 2.10 Å
S ×1 at 0.4153 0.3121 0.2218; neighbours 1 P at 1.98 Å, 1 Cr at 2.48 Å
S ×1 at 0.7290 0.8887 0.4179; neighbours 1 S at 2.07 Å, 1 P at 2.08 Å
S ×1 at 0.7595 0.0569 0.9256; neighbours 1 P at 2.00 Å, 1 Cr at 2.41 Å
S ×1 at 0.4520 0.2296 0.8354; neighbours 2 P at 2.09–2.18 Å
S ×1 at 0.3956 0.9005 0.3321; neighbours 1 P at 2.01 Å, 1 Cr at 2.39 Å
S ×1 at 0.5878 0.0576 0.6620; neighbours 1 P at 2.01 Å, 1 Cr at 2.44 Å
S ×1 at 0.6004 0.8788 0.1526; neighbours 2 P at 2.12 Å
S ×1 at 0.2893 0.0055 0.0714; neighbours 1 P at 1.99 Å, 1 Cr at 2.40 Å
S ×1 at 0.5048 0.5680 0.8242; neighbours 2 S at 2.04–2.06 Å
S ×1 at 0.4211 0.9132 0.8294; neighbours 1 P at 2.00 Å, 1 Cr at 2.40 Å
S ×1 at 0.2644 0.0417 0.6279; neighbours 2 P at 2.09–2.18 Å
S ×1 at 0.4754 0.7390 0.5941; neighbours 1 P at 1.96 Å, 1 Cr at 2.50 Å
S ×1 at 0.2186 0.4136 0.9304; neighbours 1 P at 2.00 Å, 1 Cr at 2.39 Å
S ×1 at 0.0624 0.0700 0.8032; neighbours 1 S at 2.07 Å, 1 P at 2.24 Å, 1 Cr at 2.51 Å
S ×1 at 0.0320 0.6140 0.9155; neighbours 2 P at 2.11 Å
S ×1 at 0.1934 0.4986 0.6842; neighbours 1 P at 1.98 Å, 1 Cr at 2.45 Å
S ×1 at 0.1532 0.0481 0.2830; neighbours 1 P at 2.00 Å, 1 Cr at 2.42 Å
S ×1 at 0.6236 0.7522 0.9002; neighbours 1 S at 2.04 Å, 1 Cr at 2.34 Å
S ×1 at 0.0657 0.1675 0.0569; neighbours 2 P at 2.08–2.17 Å
S ×1 at 0.3381 0.4306 0.4663; neighbours 2 P at 2.09–2.11 Å
S ×1 at 0.0749 0.4765 0.4018; neighbours 2 P at 2.10 Å
S ×1 at 0.0535 0.7127 0.1957; neighbours 1 P at 1.99 Å, 1 Cr at 2.43 Å
S ×1 at 0.8093 0.8427 0.7512; neighbours 1 S at 2.08 Å, 1 Cr at 2.42 Å, 1 P at 2.52 Å
S ×1 at 0.5968 0.5145 0.7020; neighbours 1 S at 2.06 Å, 1 P at 2.08 Å
S ×1 at 0.0343 0.2144 0.5416; neighbours 1 P at 2.01 Å, 1 Cr at 2.45 Å
Volume 339.5 Å³ per formula unit, formation energy -2.95 eV per formula unit

### CrPSe3
Space group P-1 (No. 2), 10 atoms in the conventional cell
Cell: a = 6.237 Å, b = 6.242 Å, c = 6.969 Å, α = 80.53 °, β = 73.97 °, γ = 61.86 °
Cr ×2 at 0.6739 0.6719 0.9985; neighbours 6 Se at 2.59–2.86 Å
P ×2 at 0.0604 0.9949 0.8359; neighbours 3 Se at 2.18–2.22 Å, 1 P at 2.20 Å
Se ×2 at 0.7574 0.9898 0.7421; neighbours 1 P at 2.18 Å, 2 Cr at 2.59–2.86 Å
Se ×2 at 0.1003 0.3270 0.7412; neighbours 1 P at 2.18 Å, 2 Cr at 2.59–2.86 Å
Se ×2 at 0.4173 0.6597 0.7650; neighbours 1 P at 2.22 Å, 2 Cr at 2.61 Å
Volume 114.9 Å³ per formula unit, formation energy -1.87 eV per formula unit

### TaCrP
Space group Pnma (No. 62), 12 atoms in the conventional cell
Cell: a = 6.221 Å, b = 3.505 Å, c = 7.350 Å
Ta ×4 at 0.0315 0.7500 0.3295; neighbours 5 P at 2.57–2.68 Å, 6 Cr at 2.80–2.95 Å, 6 Ta at 3.08–3.50 Å
Cr ×4 at 0.1432 0.7500 0.9412; neighbours 4 P at 2.32–2.40 Å, 2 Cr at 2.64 Å, 6 Ta at 2.80–2.95 Å
P ×4 at 0.7682 0.7500 0.8655; neighbours 4 Cr at 2.32–2.40 Å, 5 Ta at 2.57–2.68 Å
Volume 40.1 Å³ per formula unit, formation energy -2.17 eV per formula unit